# Crystal structures (computed, from a machine-learned potential, ±0.03 eV per atom)

### Sn2P2O7
Space group P-1 (No. 2), 44 atoms in the conventional cell
Cell: a = 6.897 Å, b = 6.920 Å, c = 13.352 Å, α = 80.40 °, β = 88.15 °, γ = 89.63 °
Sn ×2 at 0.8944 0.7739 0.1223; neighbours 4 O at 2.16–2.87 Å
Sn ×2 at 0.7436 0.1889 0.3502; neighbours 5 O at 2.17–2.88 Å
Sn ×2 at 0.6648 0.8129 0.8581; neighbours 5 O at 2.17–2.93 Å
Sn ×2 at 0.6743 0.3620 0.6184; neighbours 4 O at 2.18–2.78 Å
P ×2 at 0.8099 0.2954 0.0714; neighbours 4 O at 1.50–1.61 Å
P ×2 at 0.8239 0.7085 0.4299; neighbours 4 O at 1.50–1.62 Å
P ×2 at 0.7490 0.9200 0.5983; neighbours 4 O at 1.49–1.61 Å
P ×2 at 0.5547 0.2857 0.8997; neighbours 4 O at 1.48–1.62 Å
O ×2 at 0.9721 0.1728 0.0321; neighbours 1 P at 1.53 Å, 2 Sn at 2.20–2.87 Å
O ×2 at 0.0089 0.6356 0.3875; neighbours 1 P at 1.50 Å, 1 Sn at 2.18 Å
O ×2 at 0.8953 0.4656 0.1115; neighbours 1 P at 1.50 Å, 1 Sn at 2.16 Å
O ×2 at 0.8714 0.9558 0.6833; neighbours 1 P at 1.49 Å, 2 Sn at 2.74–2.88 Å
O ×2 at 0.8805 0.7959 0.5300; neighbours 2 P at 1.61 Å
O ×2 at 0.6713 0.1657 0.1443; neighbours 1 P at 1.53 Å, 2 Sn at 2.32–2.84 Å
O ×2 at 0.7199 0.8726 0.3621; neighbours 1 P at 1.52 Å, 1 Sn at 2.17 Å
O ×2 at 0.6989 0.1122 0.5266; neighbours 1 P at 1.55 Å, 2 Sn at 2.28–2.34 Å
O ×2 at 0.6775 0.1236 0.8659; neighbours 1 P at 1.52 Å, 1 Sn at 2.17 Å
O ×2 at 0.6865 0.3868 0.9748; neighbours 2 P at 1.61 Å
O ×2 at 0.6837 0.5396 0.4662; neighbours 1 P at 1.53 Å, 2 Sn at 2.19–2.78 Å
O ×2 at 0.6229 0.8004 0.0331; neighbours 1 P at 1.56 Å, 2 Sn at 2.24–2.33 Å
O ×2 at 0.5700 0.7980 0.6347; neighbours 1 P at 1.52 Å, 1 Sn at 2.17 Å
O ×2 at 0.4970 0.4458 0.8182; neighbours 1 P at 1.48 Å, 1 Sn at 2.93 Å
Volume 157.0 Å³ per formula unit, formation energy -23.56 eV per formula unit

---

### Sn8P2O13
Space group C2/m (No. 12), 92 atoms in the conventional cell
Cell: a = 10.429 Å, b = 9.889 Å, c = 14.077 Å, β = 97.71 °
Sn ×4 at 0.4360 0.5000 0.3128; neighbours 5 O at 2.16–2.60 Å
Sn ×4 at 0.2375 0.5000 0.4933; neighbours 5 O at 2.16–2.80 Å
Sn ×4 at 0.1895 0.5000 0.0916; neighbours 3 O at 2.12–2.19 Å
Sn ×8 at 0.1865 0.2765 0.2911; neighbours 6 O at 2.08–2.92 Å
Sn ×4 at 0.0894 0.5000 0.7091; neighbours 3 O at 2.09–2.19 Å
Sn ×8 at 0.0839 0.2592 0.8997; neighbours 5 O at 2.10–2.92 Å
P ×4 at 0.3523 0.5000 0.8972; neighbours 4 O at 1.53 Å
P ×4 at 0.0000 0.7441 0.5000; neighbours 4 O at 1.53–1.55 Å
O ×4 at 0.3513 0.5000 0.0069; neighbours 1 P at 1.55 Å, 3 Sn at 2.19–2.92 Å
O ×8 at 0.2989 0.3568 0.1813; neighbours 4 Sn at 2.12–2.60 Å
O ×4 at 0.2371 0.5000 0.3399; neighbours 4 Sn at 2.16–2.35 Å
O ×8 at 0.0822 0.1280 0.1344; neighbours 1 P at 1.53 Å, 2 Sn at 2.17–2.75 Å
O ×4 at 0.2103 0.5000 0.8488; neighbours 1 P at 1.54 Å, 3 Sn at 2.19–2.86 Å
O ×8 at 0.0914 0.3472 0.4500; neighbours 1 P at 1.55 Å, 2 Sn at 2.17–2.66 Å
O ×8 at 0.0104 0.6482 0.2246; neighbours 3 Sn at 2.08 Å
O ×8 at 0.0793 0.1680 0.5760; neighbours 1 P at 1.53 Å, 3 Sn at 2.30–2.92 Å
Volume 359.6 Å³ per formula unit, formation energy -41.70 eV per formula unit

---

### SnP3O9
Space group P312 (No. 149), 26 atoms in the conventional cell
Cell: a = 6.791 Å, c = 10.425 Å
Sn ×1 at 0.6667 0.3333 0.5000; neighbours 6 O at 2.48 Å
Sn ×1 at 0.6667 0.3333 0.0000; neighbours 6 O at 2.01 Å
P ×6 at 0.3928 0.4548 0.7796; neighbours 4 O at 1.46–1.59 Å
O ×6 at 0.5650 0.8471 0.1954; neighbours 2 P at 1.59 Å
O ×6 at 0.4128 0.3843 0.6499; neighbours 1 P at 1.46 Å, 1 Sn at 2.48 Å
O ×6 at 0.4206 0.3292 0.8909; neighbours 1 P at 1.51 Å, 1 Sn at 2.01 Å
Volume 208.2 Å³ per formula unit, formation energy -29.45 eV per formula unit

---

### SnP3O9
Space group P2_12_12_1 (No. 19), 52 atoms in the conventional cell
Cell: a = 5.044 Å, b = 11.390 Å, c = 12.535 Å
Sn ×4 at 0.3856 0.1097 0.7474; neighbours 6 O at 2.06–2.71 Å
P ×4 at 0.1059 0.5999 0.5765; neighbours 4 O at 1.47–1.63 Å
P ×4 at 0.8278 0.1181 0.3638; neighbours 4 O at 1.48–1.60 Å
P ×4 at 0.8793 0.0390 0.5779; neighbours 4 O at 1.48–1.59 Å
O ×4 at 0.3466 0.6087 0.8769; neighbours 1 P at 1.50 Å, 1 Sn at 2.06 Å
O ×4 at 0.8364 0.6435 0.5584; neighbours 1 P at 1.47 Å, 1 Sn at 2.71 Å
O ×4 at 0.4806 0.3925 0.5250; neighbours 2 P at 1.59 Å
O ×4 at 0.3914 0.9871 0.1476; neighbours 1 P at 1.48 Å, 1 Sn at 2.18 Å
O ×4 at 0.7203 0.1613 0.8440; neighbours 1 P at 1.50 Å, 1 Sn at 2.16 Å
O ×4 at 0.0007 0.0673 0.2785; neighbours 1 P at 1.50 Å, 1 Sn at 2.13 Å
O ×4 at 0.7650 0.7600 0.8462; neighbours 1 P at 1.48 Å, 1 Sn at 2.21 Å
O ×4 at 0.0796 0.4638 0.6159; neighbours 2 P at 1.58–1.63 Å
O ×4 at 0.2692 0.5809 0.4680; neighbours 2 P at 1.58–1.60 Å
Volume 180.1 Å³ per formula unit, formation energy -28.12 eV per formula unit